Solid-state reactions, energies at 0 K (calculated, from a machine-learned potential)

Rb2Te + ZnS ⟶ Rb2S + ZnTe   0.76 ± 0.15 eV
2 KBr + CaI2 ⟶ 2 KI + CaBr2   -0.19 ± 0.05 eV
Cs2O + CdBr2 ⟶ 2 CsBr + CdO   -4.27 ± 0.1 eV
2 LiI + MgSe ⟶ Li2Se + MgI2   0.52 ± 0.18 eV
Ga2S3 + 2 GdCl3 ⟶ 2 GaCl3 + Gd2S3   2.60 ± 0.3 eV
YCl3 + LaF3 ⟶ YF3 + LaCl3   -0.70 ± 0.06 eV